# Relaxed crystal structure (computed, ±0.03 eV/atom)

### SmErO3
Space group Pnma (No. 62), 20 atoms in the conventional cell
Cell: a = 5.960 Å, b = 8.341 Å, c = 5.702 Å
Sm ×4 at 0.0548 0.2500 0.9815; neighbours 8 O at 2.28–3.07 Å
Er ×4 at 0.0000 0.0000 0.5000; neighbours 6 O at 2.20–2.28 Å
O ×4 at 0.0718 0.7500 0.6411; neighbours 2 Er at 2.28 Å, 2 Sm at 2.28–2.40 Å
O ×8 at 0.1915 0.5751 0.1882; neighbours 2 Er at 2.20 Å, 3 Sm at 2.28–3.07 Å
Volume 70.9 Å³ per formula unit, formation energy −3.801 eV/atom